Relaxed crystal structure (calculated, from a machine-learned potential, ±0.05 eV/atom)

YGe
Space group Cmcm (No. 63), 8 atoms in the conventional cell
Cell: a = 4.256 Å, b = 10.652 Å, c = 3.928 Å
Y ×4 at 0.0000 0.3613 0.7500
Ge ×4 at 0.0000 0.0847 0.7500
Volume 44.5 Å³ per formula unit, formation energy -0.996 eV/atom